Relaxed crystal structures (calculated, from a machine-learned potential, ±0.05 eV/atom)

### Li2FeF4
Space group Pna2_1 (No. 33), 28 atoms in the conventional cell
Cell: a = 5.803 Å, b = 9.457 Å, c = 5.315 Å
Li ×4 at 0.5171 0.2255 0.7842; neighbours 4 F at 1.84–1.91 Å
Li ×4 at 0.6794 0.0125 0.3768; neighbours 4 F at 1.84–2.04 Å
Fe ×4 at 0.6631 0.3856 0.3154; neighbours 6 F at 2.04–2.10 Å
F ×4 at 0.5928 0.5005 0.6300; neighbours 1 Li at 1.87 Å, 2 Fe at 2.04–2.08 Å
F ×4 at 0.5908 0.0349 0.7149; neighbours 3 Li at 1.84–1.89 Å, 1 Fe at 2.08 Å
F ×4 at 0.6049 0.7410 0.9551; neighbours 1 Li at 1.91 Å, 2 Fe at 2.06–2.10 Å
F ×4 at 0.7513 0.8076 0.4694; neighbours 3 Li at 1.84–2.04 Å, 1 Fe at 2.04 Å
Volume 72.9 Å³ per formula unit, formation energy -2.827 eV/atom

---

### ZnGa4S7
Space group Pmn2_1 (No. 31), 24 atoms in the conventional cell
Cell: a = 14.890 Å, b = 6.360 Å, c = 6.000 Å
Zn ×2 at 0.5000 0.1462 0.4214; neighbours 3 S at 2.28–2.36 Å
Ga ×4 at 0.1268 0.6406 0.6003; neighbours 4 S at 2.20–2.34 Å
Ga ×4 at 0.2432 0.1680 0.5992; neighbours 4 S at 2.21–2.32 Å
S ×4 at 0.3722 0.3319 0.4894; neighbours 1 Zn at 2.28 Å, 2 Ga at 2.28–2.34 Å
S ×4 at 0.1178 0.3144 0.4783; neighbours 2 Ga at 2.20 Å
S ×4 at 0.2536 0.8233 0.4862; neighbours 3 Ga at 2.30–2.32 Å
S ×2 at 0.5000 0.1582 0.0277; neighbours 2 Ga at 2.32 Å, 1 Zn at 2.36 Å
Volume 284.1 Å³ per formula unit, formation energy -0.773 eV/atom

---

### Nb2SnC
Space group P6_3/mmc (No. 194), 8 atoms in the conventional cell
Cell: a = 3.240 Å, c = 13.711 Å
Nb ×4 at 0.3333 0.6667 0.0840; neighbours 3 C at 2.20 Å, 3 Sn at 2.95 Å, 9 Nb at 2.97–3.24 Å
Sn ×2 at 0.3333 0.6667 0.7500; neighbours 6 Nb at 2.95 Å, 6 Sn at 3.24 Å
C ×2 at 0.0000 0.0000 0.0000; neighbours 6 Nb at 2.20 Å
Volume 62.3 Å³ per formula unit, formation energy -0.547 eV/atom
Same arrangement of atoms: Cr2GaC, Sc2TlC, Cr2AlC, Ti2TlC

---

### Fe3C9S2O10
Space group P-1 (No. 2), 48 atoms in the conventional cell
Cell: a = 8.854 Å, b = 9.283 Å, c = 10.125 Å, α = 96.99 °, β = 90.75 °, γ = 116.12 °
Fe ×2 at 0.8786 0.6120 0.7573; neighbours 3 C at 1.80 Å, 2 S at 2.20–2.23 Å, 2 Fe at 2.59–2.62 Å
Fe ×2 at 0.6877 0.7561 0.8032; neighbours 3 C at 1.79–1.83 Å, 2 S at 2.14–2.27 Å, 1 Fe at 2.59 Å
Fe ×2 at 0.4147 0.6453 0.2809; neighbours 3 C at 1.80–1.82 Å, 2 S at 2.14–2.27 Å, 1 Fe at 2.62 Å
C ×2 at 0.9920 0.3441 0.0908; neighbours 1 O at 1.14 Å, 1 Fe at 1.80 Å
C ×2 at 0.7703 0.9272 0.7089; neighbours 1 O at 1.14 Å, 1 Fe at 1.83 Å
C ×2 at 0.5928 0.2381 0.5628; neighbours 1 O at 1.14 Å, 1 Fe at 1.82 Å
C ×2 at 0.4736 0.7299 0.8013; neighbours 1 O at 1.14 Å, 1 Fe at 1.80 Å
C ×2 at 0.2338 0.1158 0.0393; neighbours 1 O at 1.14 Å, 1 Fe at 1.79 Å
C ×2 at 0.4226 0.7980 0.1831; neighbours 1 O at 1.14 Å, 1 Fe at 1.80 Å
C ×2 at 0.0558 0.5298 0.3292; neighbours 1 O at 1.14 Å, 1 Fe at 1.80 Å
C ×2 at 0.9756 0.2117 0.3116; neighbours 1 O at 1.14 Å, 1 Fe at 1.81 Å
C ×2 at 0.6387 0.7064 0.2924; neighbours 1 O at 1.14 Å, 1 Fe at 1.80 Å
S ×2 at 0.6650 0.5799 0.6189; neighbours 3 Fe at 2.23–2.27 Å
S ×2 at 0.6649 0.5457 0.8838; neighbours 1 O at 1.48 Å, 3 Fe at 2.14–2.20 Å
O ×2 at 0.8151 0.9612 0.0628; neighbours 1 C at 1.14 Å
O ×2 at 0.8834 0.1033 0.3575; neighbours 1 C at 1.14 Å
O ×2 at 0.5945 0.1657 0.4641; neighbours 1 C at 1.14 Å
O ×2 at 0.1836 0.9666 0.3505; neighbours 1 C at 1.14 Å
O ×2 at 0.3266 0.4711 0.9735; neighbours 1 S at 1.48 Å
O ×2 at 0.6616 0.2862 0.2028; neighbours 1 C at 1.14 Å
O ×2 at 0.9949 0.3889 0.6136; neighbours 1 C at 1.14 Å
O ×2 at 0.2204 0.2558 0.6997; neighbours 1 C at 1.14 Å
O ×2 at 0.0836 0.6862 0.0093; neighbours 1 C at 1.14 Å
O ×2 at 0.4326 0.8959 0.1207; neighbours 1 C at 1.14 Å
Volume 369.7 Å³ per formula unit, formation energy -0.762 eV/atom

---

### SrH16O10
Space group Cc (No. 9), 108 atoms in the conventional cell
Cell: a = 9.010 Å, b = 9.055 Å, c = 11.011 Å, β = 92.42 °
Sr ×4 at 0.9960 0.0102 0.2564; neighbours 8 O at 2.47–2.68 Å
H ×4 at 0.9536 0.6747 0.3572; neighbours 1 O at 1.00 Å
H ×4 at 0.9284 0.7758 0.4690; neighbours 1 O at 0.98 Å
H ×4 at 0.0681 0.3314 0.3597; neighbours 1 O at 0.99 Å
H ×4 at 0.2148 0.2427 0.3733; neighbours 1 O at 0.98 Å
H ×4 at 0.2698 0.6987 0.3896; neighbours 1 O at 0.97 Å
H ×4 at 0.1753 0.5570 0.3598; neighbours 1 O at 1.00 Å
H ×4 at 0.7321 0.3454 0.2727; neighbours 1 O at 0.97 Å
H ×4 at 0.8497 0.4429 0.3448; neighbours 1 O at 1.02 Å
H ×4 at 0.0915 0.2204 0.5544; neighbours 1 O at 0.98 Å
H ×4 at 0.0502 0.3304 0.6585; neighbours 1 O at 1.00 Å
H ×4 at 0.9443 0.6585 0.6520; neighbours 1 O at 1.01 Å
H ×4 at 0.8036 0.7610 0.6282; neighbours 1 O at 0.97 Å
H ×4 at 0.8140 0.4457 0.6424; neighbours 1 O at 0.99 Å
H ×4 at 0.7100 0.3983 0.5325; neighbours 1 O at 0.96 Å
H ×4 at 0.1643 0.5386 0.6538; neighbours 1 O at 0.99 Å
H ×4 at 0.2701 0.5676 0.5470; neighbours 1 O at 0.97 Å
O ×4 at 0.0063 0.5034 0.3240; neighbours 1 O at 1.49 Å
O ×4 at 0.9911 0.4937 0.6884; neighbours 1 O at 1.49 Å
O ×4 at 0.9197 0.7751 0.3802; neighbours 2 H at 0.98–1.00 Å, 1 Sr at 2.63 Å
O ×4 at 0.1080 0.2327 0.3836; neighbours 2 H at 0.98–0.99 Å, 1 Sr at 2.63 Å
O ×4 at 0.2771 0.5917 0.3868; neighbours 2 H at 0.97–1.00 Å, 1 Sr at 2.60 Å
O ×4 at 0.7473 0.3958 0.3498; neighbours 2 H at 0.97–1.02 Å, 1 Sr at 2.66 Å
O ×4 at 0.0942 0.2307 0.6426; neighbours 2 H at 0.98–1.00 Å, 1 Sr at 2.68 Å
O ×4 at 0.9115 0.7619 0.6307; neighbours 2 H at 0.97–1.01 Å, 1 Sr at 2.58 Å
O ×4 at 0.7088 0.4320 0.6155; neighbours 2 H at 0.96–0.99 Å, 1 Sr at 2.57 Å
O ×4 at 0.2690 0.5571 0.6348; neighbours 2 H at 0.97–0.99 Å, 1 Sr at 2.47 Å
Volume 224.4 Å³ per formula unit, formation energy -1.226 eV/atom

---

### YbRh6As4
Space group P-6m2 (No. 187), 11 atoms in the conventional cell
Cell: a = 7.179 Å, c = 3.744 Å
Yb ×1 at 0.0000 0.0000 0.0000; neighbours 6 As at 3.00 Å, 12 Rh at 3.11–3.61 Å, 2 Yb at 3.74 Å
As ×3 at 0.8116 0.6232 0.5000; neighbours 6 Rh at 2.41–2.55 Å, 2 Yb at 3.00 Å
As ×1 at 0.3333 0.6667 0.0000; neighbours 9 Rh at 2.50 Å
Rh ×3 at 0.5344 0.0688 0.0000; neighbours 5 As at 2.50–2.55 Å, 6 Rh at 2.85–2.89 Å, 2 Yb at 3.61 Å
Rh ×3 at 0.6014 0.8007 0.5000; neighbours 4 As at 2.41–2.51 Å, 6 Rh at 2.89 Å, 2 Yb at 3.11 Å
Volume 167.1 Å³ per formula unit, formation energy -0.730 eV/atom

---

### Ho2TiO5
Space group C2/c (No. 15), 32 atoms in the conventional cell
Cell: a = 11.684 Å, b = 5.209 Å, c = 7.398 Å, β = 114.24 °
Ho ×8 at 0.1423 0.5183 0.2675; neighbours 7 O at 2.16–3.12 Å
Ti ×4 at 0.0000 0.0000 0.5000; neighbours 6 O at 1.92–2.03 Å
O ×8 at 0.3325 0.6575 0.3632; neighbours 1 Ti at 1.98 Å, 3 Ho at 2.16–3.12 Å
O ×8 at 0.0741 0.3145 0.4633; neighbours 1 Ti at 1.92 Å, 3 Ho at 2.19–2.62 Å
O ×4 at 0.0000 0.8383 0.2500; neighbours 2 Ti at 2.03 Å, 2 Ho at 2.32 Å
Volume 102.7 Å³ per formula unit, formation energy -3.653 eV/atom

---

### GdGa6
Space group P4/nbm (No. 125), 14 atoms in the conventional cell, origin choice 2
Cell: a = 5.907 Å, c = 7.535 Å
Gd ×2 at 0.2500 0.7500 0.0000; neighbours 16 Ga at 3.05–3.75 Å, 4 Gd at 4.18 Å
Ga ×4 at 0.7500 0.7500 0.1608; neighbours 5 Ga at 2.42–2.60 Å, 4 Gd at 3.19 Å
Ga ×8 at 0.4323 0.9323 0.3512; neighbours 4 Ga at 2.51–3.05 Å, 2 Gd at 3.05–3.75 Å
Volume 131.5 Å³ per formula unit, formation energy -0.397 eV/atom
Same arrangement of atoms: DyGa6, TbGa6, YGa6